Relaxed crystal structure (computed, ±0.03 eV/atom)

MgNb4N4O4
Space group P-1 (No. 2), 13 atoms in the conventional cell
Cell: a = 4.106 Å, b = 6.606 Å, c = 6.760 Å, α = 105.22 °, β = 104.55 °, γ = 91.10 °
Mg ×1 at 0.5000 0.0000 0.5000; neighbours 2 O at 1.93 Å, 4 N at 2.22–2.35 Å
Nb ×2 at 0.9813 0.2859 0.8047; neighbours 3 N at 1.83–2.40 Å, 3 O at 1.92–2.18 Å
Nb ×2 at 0.7983 0.6553 0.5862; neighbours 2 O at 1.98–2.14 Å, 4 N at 2.06–2.21 Å, 1 Nb at 2.86 Å
N ×2 at 0.3767 0.2793 0.7264; neighbours 3 Nb at 1.83–2.40 Å, 1 Mg at 2.22 Å
N ×2 at 0.7487 0.3176 0.4877; neighbours 4 Nb at 2.06–2.20 Å, 1 Mg at 2.35 Å
O ×2 at 0.9337 0.6236 0.8786; neighbours 3 Nb at 1.98–2.18 Å
O ×2 at 0.8735 0.9870 0.7335; neighbours 2 Nb at 1.92–2.14 Å, 1 Mg at 1.93 Å
Volume 170.5 Å³ per formula unit, formation energy -1.627 eV/atom